## Relaxed crystal structures (calculated, machine-learned potential, ±0.05 eV/atom)

Mg14NiAl
Space group Amm2 (No. 38), 32 atoms in the conventional cell
Cell: a = 9.981 Å, b = 6.241 Å, c = 10.737 Å
Mg ×2 at 0.5000 0.5000 0.8348
Mg ×2 at 0.5000 0.0000 0.8338
Mg ×4 at 0.0000 0.2487 0.5954
Mg ×4 at 0.5000 0.2480 0.5808
Mg ×8 at 0.2271 0.2567 0.4117
Mg ×4 at 0.2504 0.5000 0.6664
Mg ×4 at 0.2421 0.0000 0.6688
Al ×2 at 0.0000 0.5000 0.8314
Ni ×2 at 0.0000 0.0000 0.8236
Volume 334.4 Å³ per formula unit, formation energy 0.022 eV/atom

---

Mg6NiAl
Space group Amm2 (No. 38), 16 atoms in the conventional cell
Cell: a = 4.750 Å, b = 6.105 Å, c = 10.541 Å
Mg ×4 at 0.5000 0.2624 0.0879
Mg ×2 at 0.5000 0.5000 0.8318
Mg ×4 at 0.0000 0.2447 0.9109
Mg ×2 at 0.0000 0.5000 0.6654
Al ×2 at 0.5000 0.5000 0.3223
Ni ×2 at 0.0000 0.5000 0.1830
Volume 152.8 Å³ per formula unit, formation energy 0.022 eV/atom

---

Mg6NiAlO8
Space group P4/mmm (No. 123), 16 atoms in the conventional cell
Cell: a = 4.105 Å, c = 8.696 Å
Mg ×1 at 0.0000 0.0000 0.5000
Mg ×1 at 0.5000 0.5000 0.5000
Mg ×4 at 0.0000 0.5000 0.2456
Al ×1 at 0.0000 0.0000 0.0000
Ni ×1 at 0.5000 0.5000 0.0000
O ×2 at 0.0000 0.0000 0.2199
O ×2 at 0.5000 0.5000 0.2719
O ×2 at 0.0000 0.5000 0.0000
O ×2 at 0.0000 0.5000 0.5000
Volume 146.5 Å³ per formula unit, formation energy −2.787 eV/atom
Same arrangement of atoms: Mg6CoMnO8, Mg6NiSnO8, LiMg6BiO8, Mg6CuTiO8